# Reaction energies between solids at 0 K (calculated, machine-learned potential)

2 TiO2 + 3 K2O -> K6Ti2O7
Formation energies (kcal/mol): TiO2 -226.75; K2O -83.67; K6Ti2O7 -839.22.
ΔE = 1×(-839.22) − 2×(-226.75) − 3×(-83.67) ≈ -135 ± 6 kcal/mol

SiO2 + Ho2O3 -> Ho2SiO5
Formation energies (kcal/mol): SiO2 -220.3; Ho2O3 -451.2; Ho2SiO5 -688.6.
ΔE = 1×(-688.6) − 1×(-220.3) − 1×(-451.2) ≈ -17 ± 3 kcal/mol

Li2O + CoO -> Li2CoO2
Formation energies (kcal/mol): Li2O -143.6; CoO -55.6; Li2CoO2 -200.0.
ΔE = 1×(-200.0) − 1×(-143.6) − 1×(-55.6) ≈ -1 ± 1.9 kcal/mol

RbF + PbF2 -> RbPbF3
Formation energies (kcal/mol): RbF -133; PbF2 -161; RbPbF3 -296.
ΔE = 1×(-296) − 1×(-133) − 1×(-161) = -2 ± 0.8 kcal/mol

---

# Polymorphs of Ti9O10 (±3 kcal/mol)

1) Cm, 224.8 Å³ per formula unit, relative energy 19.7 kcal/mol
   Ti: 4 to 6 O at 1.97–2.33 Å, 1 to 4 Ti at 2.59–2.74 Å
   O: 4 to 5 Ti at 1.97–2.33 Å
2) P-1, 196.3 Å³ per formula unit, relative energy 0.0 kcal/mol
   Ti: 4 to 7 O at 1.97–2.54 Å, 2 to 7 Ti at 2.43–2.90 Å
   O: 4 to 6 Ti at 1.97–2.54 Å

---

# Crystal structure (±3 kJ/mol per atom)

Ti3O7
Space group C2/m (No. 12), 40 atoms in the conventional cell
Cell: a = 21.248 Å, b = 3.724 Å, c = 8.939 Å, β = 107.43 °
Ti ×4 at 0.3038 0.5000 0.6217; neighbours 6 O at 1.81–2.17 Å
Ti ×4 at 0.3037 0.5000 0.2882; neighbours 6 O at 1.81–2.17 Å
Ti ×4 at 0.3039 0.5000 0.9551; neighbours 6 O at 1.81–2.17 Å
O ×4 at 0.3548 0.5000 0.4913; neighbours 2 Ti at 1.81 Å
O ×4 at 0.3548 0.5000 0.1581; neighbours 2 Ti at 1.81 Å
O ×4 at 0.3549 0.5000 0.8247; neighbours 2 Ti at 1.81 Å
O ×4 at 0.0104 0.0000 0.5707; neighbours 1 O at 1.21 Å
O ×4 at 0.2742 0.0000 0.6006; neighbours 4 Ti at 1.96–2.17 Å
O ×4 at 0.2742 0.0000 0.9339; neighbours 4 Ti at 1.96–2.17 Å
O ×4 at 0.2258 0.5000 0.7328; neighbours 4 Ti at 1.96–2.17 Å
Volume 168.7 Å³ per formula unit, formation energy -2757 kJ/mol

---

# Lowest-energy products of mixtures of solids, 0 K

TiO2 + WO3: no products of lower energy found

LaBr3 + Lu: no products of lower energy found

Cs2Te + Mn: no products of lower energy found

SrCl2 + RuCl3: no products of lower energy found

PrN + ErN: no products of lower energy found

3 CdF2 + 2 Lu ⟶ 3 Cd + 2 LuF3
Formation energies (eV): CdF2 -7.311; Lu 0.000; Cd 0.000; LuF3 -17.445.
ΔE = 3×(0.000) + 2×(-17.445) − 3×(-7.311) − 2×(0.000) ≈ -12.96 ± 0.2 eV

HfSe2 + Mo: no products of lower energy found

EuO + 3 Mg ⟶ Mg2Eu + MgO
Formation energies (eV): EuO -6.179; Mg 0.000; Mg2Eu -0.395; MgO -6.257.
ΔE = 1×(-0.395) + 1×(-6.257) − 1×(-6.179) − 3×(0.000) ≈ -0.47 ± 0.1 eV

IrBr3 + AuBr3: no products of lower energy found

SiF4 + 2 Ba ⟶ Si + 2 BaF2
Formation energies (eV): SiF4 -17.15; Ba 0.00; Si 0.00; BaF2 -12.58.
ΔE = 1×(0.00) + 2×(-12.58) − 1×(-17.15) − 2×(0.00) = -8.01 ± 0.14 eV

---

# L2TiO5, L = Pr, Nd, Sm, Eu, Gd, Tb, Dy, Ho, Er, Tm and Lu, space group Pnma (No. 62) (±0.03 eV/atom)

- Pr2TiO5: a 10.748 Å, b 3.838 Å, c 11.350 Å, L–O distance 2.35 Å, formation energy -3.673 eV/atom
- Nd2TiO5: a 10.663 Å, b 3.812 Å, c 11.347 Å, L–O distance 2.34 Å, formation energy -3.682 eV/atom
- Sm2TiO5: a 10.529 Å, b 3.768 Å, c 11.309 Å, L–O distance 2.31 Å, formation energy -3.686 eV/atom
- Eu2TiO5: a 10.490 Å, b 3.751 Å, c 11.281 Å, L–O distance 2.30 Å, formation energy -3.477 eV/atom
- Gd2TiO5: a 10.426 Å, b 3.732 Å, c 11.291 Å, L–O distance 2.30 Å, formation energy -3.702 eV/atom
- Tb2TiO5: a 10.360 Å, b 3.706 Å, c 11.249 Å, L–O distance 2.28 Å, formation energy -3.722 eV/atom
- Dy2TiO5: a 10.311 Å, b 3.689 Å, c 11.218 Å, L–O distance 2.27 Å, formation energy -3.733 eV/atom
- Ho2TiO5: a 10.268 Å, b 3.671 Å, c 11.195 Å, L–O distance 2.26 Å, formation energy -3.751 eV/atom
- Er2TiO5: a 10.231 Å, b 3.655 Å, c 11.180 Å, L–O distance 2.25 Å, formation energy -3.762 eV/atom
- Tm2TiO5: a 10.198 Å, b 3.640 Å, c 11.145 Å, L–O distance 2.24 Å, formation energy -3.754 eV/atom
- Lu2TiO5: a 10.127 Å, b 3.611 Å, c 11.108 Å, L–O distance 2.23 Å, formation energy -3.753 eV/atom

---

# Crystal structures

Ti3O5
Space group C2/m (No. 12), 32 atoms in the conventional cell
Cell: a = 9.716 Å, b = 3.782 Å, c = 9.973 Å, β = 91.05 °
Ti ×4 at 0.7000 0.5000 0.7559
Ti ×4 at 0.8706 0.0000 0.9478
Ti ×4 at 0.6346 0.5000 0.4340
O ×4 at 0.9509 0.0000 0.3873
O ×4 at 0.6776 0.0000 0.0628
O ×4 at 0.5492 0.5000 0.8687
O ×4 at 0.7750 0.0000 0.7465
O ×4 at 0.8121 0.5000 0.5684
Volume 91.6 Å³ per formula unit, formation energy -3.173 eV/atom

Ti3O
Space group P6_3/mcm (No. 193), 8 atoms in the conventional cell
Cell: a = 5.122 Å, c = 4.872 Å
Ti ×6 at 0.0000 0.6707 0.7500
O ×2 at 0.0000 0.0000 0.5000
Volume 55.3 Å³ per formula unit, formation energy -1.407 eV/atom

Ti2O7
Space group P-1 (No. 2), 18 atoms in the conventional cell
Cell: a = 5.973 Å, b = 6.011 Å, c = 11.046 Å, α = 79.24 °, β = 80.58 °, γ = 60.24 °
Ti ×2 at 0.6952 0.7142 0.3286
Ti ×2 at 0.6356 0.6288 0.6622
O ×2 at 0.4483 0.4622 0.7136
O ×2 at 0.6635 0.6605 0.0115
O ×2 at 0.4213 0.7798 0.0367
O ×2 at 0.4765 0.9402 0.7188
O ×2 at 0.6596 0.6798 0.4952
O ×2 at 0.9586 0.4333 0.7121
O ×2 at 0.8014 0.6940 0.0747
Volume 168.5 Å³ per formula unit, formation energy -1.899 eV/atom

Ti2O
Space group P1 (No. 1), 102 atoms in the conventional cell
Cell: a = 10.214 Å, b = 11.278 Å, c = 11.663 Å, α = 89.76 °, β = 88.14 °, γ = 84.17 °
Ti: neighbours 1 to 5 O at 1.89–2.75 Å, 1 to 8 Ti at 2.55–2.90 Å
O: neighbours 4 to 7 Ti at 1.89–2.75 Å
Volume 39.3 Å³ per formula unit, formation energy -1.651 eV/atom

Ti3O
Space group P312 (No. 149), 24 atoms in the conventional cell
Cell: a = 5.126 Å, c = 14.268 Å
Ti ×6 at 0.6618 0.6614 0.2553
Ti ×6 at 0.6620 0.6619 0.9213
Ti ×6 at 0.6671 0.9949 0.4117
O ×2 at 0.3333 0.6667 0.1668
O ×2 at 0.6667 0.3333 0.8331
O ×1 at 0.0000 0.0000 0.5000
O ×1 at 0.3333 0.6667 0.5000
Volume 54.1 Å³ per formula unit, formation energy -1.513 eV/atom

Ti3O
Space group P1 (No. 1), 100 atoms in the conventional cell
Cell: a = 10.530 Å, b = 10.746 Å, c = 12.530 Å, α = 93.31 °, β = 95.28 °, γ = 93.25 °
Ti: neighbours 0 to 5 O at 1.94–2.74 Å, 8 to 15 Ti at 2.40–3.96 Å
O: neighbours 4 to 7 Ti at 1.94–2.74 Å
Volume 56.3 Å³ per formula unit, formation energy -1.222 eV/atom

Ti13O22
Space group C2 (No. 5), 140 atoms in the conventional cell
Cell: a = 11.420 Å, b = 10.120 Å, c = 13.890 Å, β = 90.01 °
Ti ×4 at 0.6169 0.1840 0.9323
Ti ×4 at 0.6149 0.3173 0.5672
Ti ×4 at 0.5298 0.2518 0.2500
Ti ×4 at 0.4846 0.0524 0.4061
Ti ×4 at 0.4852 0.4455 0.0943
Ti ×4 at 0.7547 0.2507 0.7472
Ti ×4 at 0.2482 0.0830 0.5930
Ti ×4 at 0.2450 0.4187 0.9076
Ti ×4 at 0.1276 0.3067 0.4265
Ti ×4 at 0.1246 0.1893 0.0681
Ti ×4 at 0.0155 0.2517 0.7523
Ti ×4 at 0.9885 0.0672 0.5993
Ti ×4 at 0.9910 0.4359 0.8990
O ×4 at 0.6209 0.1437 0.3320
O ×4 at 0.6201 0.3564 0.1681
O ×4 at 0.6132 0.1735 0.6712
O ×4 at 0.6119 0.3260 0.8283
O ×4 at 0.4978 0.1090 0.8433
O ×4 at 0.4959 0.3899 0.6552
O ×2 at 0.5000 0.2100 0.5000
O ×2 at 0.5000 0.2879 0.0000
O ×4 at 0.3779 0.9899 0.5094
O ×4 at 0.3801 0.0081 0.0083
O ×4 at 0.3808 0.4941 0.4915
O ×4 at 0.3781 0.5083 0.9911
O ×4 at 0.2436 0.9001 0.6489
O ×4 at 0.2544 0.2303 0.5010
O ×4 at 0.2534 0.1039 0.1479
O ×4 at 0.2530 0.2691 0.9977
O ×4 at 0.1250 0.1445 0.6686
O ×4 at 0.1284 0.3540 0.8282
O ×4 at 0.1252 0.1560 0.3247
O ×4 at 0.1273 0.3375 0.1727
O ×4 at 0.0035 0.3880 0.3443
O ×4 at 0.0010 0.1124 0.1532
O ×2 at 0.0000 0.2145 0.5000
O ×2 at 0.0000 0.2908 0.0000
Volume 401.3 Å³ per formula unit, formation energy -3.164 eV/atom

TiO2
Space group R-3m (No. 166), 9 atoms in the conventional cell
Cell: a = 2.961 Å, c = 14.828 Å
Ti ×3 at 0.0000 0.0000 0.0000
O ×6 at 0.3333 0.6667 0.2690
Volume 37.5 Å³ per formula unit, formation energy -3.089 eV/atom

---

# Reaction energies between solids at 0 K

3 TiO2 + 4 CaO → Ca4Ti3O10   -57 ± 7 kcal/mol
Fe2O3 + 3 K2O → 2 K3FeO3   -85 ± 5 kcal/mol
Ag2Se + Sc2Se3 → 2 AgScSe2   -2 ± 6 kcal/mol
4 GeO2 + Li2O → Li2Ge4O9   -24 ± 6 kcal/mol
2 Mg3N2 + Sr3N2 → 3 SrMg2N2   -18 ± 12 kcal/mol
3 Nb2O5 + SrO → SrNb6O16   -40 ± 9 kcal/mol

---

# Bond lengths by coordination number

bond,neighbours,"average length, median (Å)","average length, middle 80% (Å)",crystals,example
Ti–O,3,1.83,1.81–1.99,8,Y16Ti16O35
V–O,3,1.78,1.74–1.87,4,Na7V2O6
Cr–O,3,1.79,1.75–2.00,10,Ca8Mn7CrO20
Mn–O,3,1.97,1.78–2.14,19,Sr4MgMn2Cl2O6
Fe–O,3,1.88,1.85–1.94,57,K4Fe2O7
Co–O,3,1.86,1.77–1.91,48,Na3CoO3
Ni–O,3,1.86,1.82–1.97,30,MgNi2ScSbO6
Cu–O,3,1.97,1.84–2.07,159,Li3CuNb4O12
Zn–O,3,1.92,1.89–2.03,120,ZnSn2O4